# Lowest-energy products of mixtures of solids, 0 K (calculated)

4 In2Te3 + 6 Ce → 4 In + 3 Ce2Te3 + In4Te3   -486 ± 20 kcal/mol
SbBr3 + Tb → Sb + TbBr3   -127 ± 2 kcal/mol
8 CoF3 + 6 Sn → 7 CoF2 + CoSn + 5 SnF2   -443 ± 17 kcal/mol
WSe2 + Re: no products of lower energy found
BF3 + RuF4: no products of lower energy found
TlBr + BaBr2: no products of lower energy found


NiO + 2 K ⟶ Ni + K2O   -113 ± 8 kJ/mol
BeF2 + CeF4: no products of lower energy found
Np2O5 + PbO2: no products of lower energy found
NaI + PmI3: no products of lower energy found
3 Ho2S3 + In2S3 ⟶ 2 Ho3InS6   -19 ± 40 kJ/mol
KI + Li: no products of lower energy found


MgBr2 + 2 Li -> Mg + 2 LiBr   -42 ± 2 kcal/mol
SnI4 + NbI5: no products of lower energy found
2 LaBr3 + 3 Ca -> 2 La + 3 CaBr2   -59 ± 5 kcal/mol
EuSe + PtSe2: no products of lower energy found
CoF3 + ErF3: no products of lower energy found
3 NbCl5 + 5 Dy -> 3 Nb + 5 DyCl3   -630 ± 10 kcal/mol